## Relaxed crystal structures (calculated, machine-learned potential, ±0.05 eV/atom)

CaH6C2N4O4
Space group P2_1/c (No. 14), 68 atoms in the conventional cell
Cell: a = 8.135 Å, b = 9.568 Å, c = 9.223 Å, β = 114.94 °
Ca ×4 at 0.2030 0.0262 0.6888; neighbours 5 O at 2.25–2.43 Å, 2 N at 2.53–2.60 Å
H ×4 at 0.4529 0.7569 0.4746; neighbours 1 N at 1.02 Å
H ×4 at 0.1941 0.8809 0.3925; neighbours 1 N at 1.02 Å
H ×4 at 0.3494 0.0045 0.4361; neighbours 1 N at 1.02 Å
H ×4 at 0.1414 0.1658 0.1110; neighbours 1 N at 1.01 Å
H ×4 at 0.3457 0.0236 0.0580; neighbours 1 N at 1.02 Å
H ×4 at 0.1542 0.9354 0.9937; neighbours 1 N at 1.02 Å
C ×4 at 0.4632 0.7728 0.6998; neighbours 2 O at 1.26 Å, 1 N at 1.38 Å
C ×4 at 0.0720 0.2456 0.8879; neighbours 2 O at 1.26 Å, 1 N at 1.37 Å
N ×4 at 0.4391 0.8258 0.5532; neighbours 1 H at 1.02 Å, 1 C at 1.38 Å, 1 N at 1.41 Å
N ×4 at 0.3013 0.9270 0.4830; neighbours 2 H at 1.02 Å, 1 N at 1.41 Å, 1 Ca at 2.53 Å
N ×4 at 0.1236 0.1399 0.9987; neighbours 1 H at 1.01 Å, 1 C at 1.37 Å, 1 N at 1.41 Å
N ×4 at 0.2142 0.0223 0.9747; neighbours 2 H at 1.02 Å, 1 N at 1.41 Å, 1 Ca at 2.60 Å
O ×4 at 0.4062 0.8420 0.7864; neighbours 1 C at 1.27 Å, 1 Ca at 2.32 Å
O ×4 at 0.5471 0.6588 0.7399; neighbours 1 C at 1.26 Å, 1 Ca at 2.25 Å
O ×4 at 0.0614 0.2212 0.7503; neighbours 1 C at 1.26 Å, 1 Ca at 2.38 Å
O ×4 at 0.0319 0.3616 0.9322; neighbours 1 C at 1.27 Å, 2 Ca at 2.36–2.43 Å
Volume 162.7 Å³ per formula unit, formation energy -0.887 eV/atom

K2TeS3
Space group P2_1/c (No. 14), 24 atoms in the conventional cell
Cell: a = 6.296 Å, b = 8.980 Å, c = 14.470 Å, β = 115.31 °
K ×4 at 0.4965 0.6093 0.2511; neighbours 6 S at 3.13–3.48 Å
K ×4 at 0.8364 0.8685 0.0839; neighbours 6 S at 3.12–3.25 Å
Te ×4 at 0.7860 0.1772 0.5814; neighbours 3 S at 2.34–2.36 Å
S ×4 at 0.4252 0.3632 0.0875; neighbours 1 Te at 2.34 Å, 3 K at 3.12–3.15 Å
S ×4 at 0.6864 0.1637 0.9397; neighbours 1 Te at 2.35 Å, 5 K at 3.17–3.48 Å
S ×4 at 0.9729 0.1580 0.2193; neighbours 1 Te at 2.36 Å, 4 K at 3.15–3.21 Å
Volume 184.9 Å³ per formula unit, formation energy -0.875 eV/atom

---

## Relaxed crystal structure (±3 kJ/mol per atom)

### BaW16P4O56
Space group C2 (No. 5), 154 atoms in the conventional cell
Cell: a = 17.089 Å, b = 7.491 Å, c = 17.886 Å, β = 114.75 °
Ba ×2 at 0.0000 0.0008 0.5000; neighbours 10 O at 2.73–3.61 Å
P ×4 at 0.1701 0.2997 0.5638; neighbours 4 O at 1.49–1.58 Å
P ×4 at 0.8311 0.7012 0.4366; neighbours 4 O at 1.49–1.58 Å
W ×4 at 0.1424 0.2586 0.7422; neighbours 6 O at 1.78–2.15 Å
W ×4 at 0.8580 0.7578 0.2575; neighbours 6 O at 1.78–2.15 Å
W ×4 at 0.8973 0.2393 0.6440; neighbours 6 O at 1.76–2.12 Å
W ×4 at 0.1047 0.7301 0.3576; neighbours 6 O at 1.76–2.12 Å
W ×4 at 0.3872 0.7501 0.8514; neighbours 6 O at 1.81–2.05 Å
W ×4 at 0.6128 0.2527 0.1487; neighbours 6 O at 1.81–2.05 Å
W ×4 at 0.1295 0.2493 0.9480; neighbours 6 O at 1.87–2.01 Å
W ×4 at 0.8706 0.7510 0.0518; neighbours 6 O at 1.87–2.01 Å
O ×4 at 0.8923 0.2729 0.7394; neighbours 2 W at 1.76–2.05 Å
O ×4 at 0.1092 0.7228 0.2611; neighbours 2 W at 1.76–2.05 Å
O ×4 at 0.1408 0.5021 0.7210; neighbours 2 W at 1.86–1.95 Å
O ×4 at 0.1192 0.0019 0.7307; neighbours 2 W at 1.86–1.96 Å
O ×4 at 0.1290 0.0006 0.9368; neighbours 2 W at 1.87 Å
O ×4 at 0.1247 0.5006 0.9516; neighbours 2 W at 1.88 Å
O ×4 at 0.1396 0.5001 0.5564; neighbours 2 P at 1.58 Å
O ×4 at 0.8830 0.7814 0.5215; neighbours 1 P at 1.53 Å, 1 W at 2.12 Å, 1 Ba at 2.74 Å
O ×4 at 0.1183 0.2171 0.4796; neighbours 1 P at 1.52 Å, 1 W at 2.12 Å, 1 Ba at 2.73 Å
O ×4 at 0.1296 0.2731 0.8360; neighbours 2 W at 1.78–2.01 Å
O ×4 at 0.8692 0.7313 0.1634; neighbours 2 W at 1.78–2.01 Å
O ×4 at 0.0093 0.2749 0.6739; neighbours 2 W at 1.78–2.09 Å
O ×4 at 0.9912 0.7231 0.3246; neighbours 2 W at 1.78–2.10 Å
O ×4 at 0.3733 0.5007 0.8302; neighbours 2 W at 1.89 Å
O ×4 at 0.3837 0.0006 0.8532; neighbours 2 W at 1.88 Å
O ×4 at 0.9022 0.9979 0.6441; neighbours 2 W at 1.81–2.01 Å, 1 Ba at 3.61 Å
O ×4 at 0.8693 0.4970 0.6119; neighbours 2 W at 1.83–2.01 Å
O ×4 at 0.3761 0.2718 0.9482; neighbours 2 W at 1.83–1.90 Å
O ×4 at 0.6250 0.7294 0.0522; neighbours 2 W at 1.83–1.90 Å
O ×4 at 0.1373 0.2128 0.6217; neighbours 1 P at 1.52 Å, 1 W at 2.15 Å, 1 Ba at 2.91 Å
O ×4 at 0.8653 0.7885 0.3797; neighbours 1 P at 1.52 Å, 1 W at 2.15 Å, 1 Ba at 2.88 Å
O ×4 at 0.2566 0.2354 0.7866; neighbours 2 W at 1.78–2.04 Å
O ×4 at 0.7436 0.7679 0.2146; neighbours 2 W at 1.78–2.05 Å
O ×4 at 0.2649 0.2933 0.5890; neighbours 1 P at 1.49 Å, 1 W at 2.08 Å
O ×4 at 0.7363 0.7107 0.4106; neighbours 1 P at 1.49 Å, 1 W at 2.08 Å
O ×4 at 0.0040 0.2422 0.8973; neighbours 2 W at 1.81–1.95 Å
O ×4 at 0.9960 0.7592 0.1036; neighbours 2 W at 1.81–1.95 Å
O ×4 at 0.2500 0.2506 0.9995; neighbours 2 W at 1.87 Å
Volume 1039.7 Å³ per formula unit, formation energy -17160 kJ/mol